Relaxed crystal structures (calculated, ±5 kJ/mol per atom)

Ca3SiCSO25
Space group P1 (No. 1), 62 atoms in the conventional cell
Cell: a = 8.944 Å, b = 10.225 Å, c = 10.311 Å, α = 87.15 °, β = 84.03 °, γ = 65.68 °
Ca: neighbours 6 to 9 O at 2.08–3.05 Å
Si: neighbours 4 O at 1.56–1.75 Å
C: neighbours 3 O at 1.20–1.42 Å
S: neighbours 4 O at 1.43–1.50 Å
O: neighbours 0 to 1 S at 1.43–1.50 Å, 0 to 2 Ca at 2.08–3.05 Å, 0 to 1 C at 1.20–1.42 Å, 0 to 1 O at 1.20–1.48 Å, 0 to 1 Si at 1.56–1.75 Å
Volume 427.3 Å³ per formula unit, formation energy -3429 kJ/mol

---

Mo21S8
Space group I4/m (No. 87), 58 atoms in the conventional cell
Cell: a = 16.354 Å, c = 3.146 Å
Mo ×8 at 0.0556 0.8482 0.5000
Mo ×8 at 0.2199 0.5217 0.5000
Mo ×8 at 0.3024 0.6949 0.5000
Mo ×8 at 0.9221 0.4508 0.0000
Mo ×8 at 0.1146 0.6858 0.5000
Mo ×2 at 0.5000 0.5000 0.5000
S ×8 at 0.3650 0.5622 0.5000
S ×8 at 0.7882 0.3659 0.0000
Volume 420.7 Å³ per formula unit, formation energy -498 kJ/mol

---

Na6Y4Si5Ge4S7O48
Space group P1 (No. 1), 222 atoms in the conventional cell
Cell: a = 8.712 Å, b = 14.721 Å, c = 22.376 Å, α = 89.97 °, β = 88.85 °, γ = 89.85 °
Na: neighbours 5 to 8 O at 2.18–3.04 Å
Y: neighbours 6 to 8 O at 2.09–3.17 Å
Si: neighbours 4 O at 1.56–1.69 Å
Ge: neighbours 4 to 6 O at 1.69–2.19 Å
S: neighbours 4 O at 1.42–1.57 Å
O: neighbours 0 to 1 S at 1.42–1.57 Å, 0 to 2 Y at 2.09–3.17 Å, 0 to 1 Ge at 1.69–2.19 Å, 0 to 1 Si at 1.56–1.69 Å, 0 to 2 Na at 2.18–3.04 Å
Volume 956.5 Å³ per formula unit, formation energy -16947 kJ/mol

---

YZrTc2
Space group Fm-3m (No. 225), 16 atoms in the conventional cell
Cell: a = 6.672 Å
Y ×4 at 0.0000 0.5000 0.0000
Zr ×4 at 0.0000 0.0000 0.0000
Tc ×8 at 0.7500 0.7500 0.2500
Volume 74.3 Å³ per formula unit, formation energy -10 kJ/mol

---

Cd2Nd3Si3O13
Space group P6_3/m (No. 176), 42 atoms in the conventional cell
Cell: a = 9.402 Å, c = 6.868 Å
Nd ×6 at 0.2355 0.9895 0.7500
Cd ×4 at 0.6667 0.3333 0.4960
Si ×6 at 0.3975 0.3728 0.7500
O ×6 at 0.1729 0.6851 0.7500
O ×2 at 0.0000 0.0000 0.7500
O ×6 at 0.5968 0.4709 0.7500
O ×12 at 0.3272 0.2458 0.5671
Volume 262.9 Å³ per formula unit, formation energy -6120 kJ/mol

---

Cs2Ca2S3O12
Space group P2_13 (No. 198), 76 atoms in the conventional cell
Cell: a = 10.663 Å
Cs ×4 at 0.5493 0.5493 0.5493
Cs ×4 at 0.3182 0.3182 0.3182
Ca ×4 at 0.8333 0.8333 0.8333
Ca ×4 at 0.0957 0.0957 0.0957
S ×12 at 0.5136 0.7193 0.8758
O ×12 at 0.5006 0.5877 0.8364
O ×12 at 0.7589 0.0079 0.9417
O ×12 at 0.5380 0.3008 0.7229
O ×12 at 0.6456 0.7501 0.8987
Volume 303.1 Å³ per formula unit, formation energy -4376 kJ/mol